## Relaxed crystal structure (computed, ±1.2 kcal/mol per atom)

### Co2V4N
Space group Fd-3m (No. 227), 112 atoms in the conventional cell, origin choice 2
Cell: a = 10.804 Å
V ×16 at 0.0000 0.2500 0.7500; neighbours 6 Co at 2.34 Å, 12 V at 2.81–3.82 Å
V ×48 at 0.8750 0.3750 0.1907; neighbours 2 N at 2.01 Å, 4 Co at 2.56–2.82 Å, 6 V at 2.81 Å
Co ×32 at 0.7922 0.4578 0.9578; neighbours 9 V at 2.34–2.82 Å, 3 Co at 2.53 Å
N ×16 at 0.0000 0.7500 0.7500; neighbours 6 V at 2.01 Å
Volume 78.8 Å³ per formula unit, formation energy -84 kcal/mol